# Lowest-energy products of mixtures of solids, 0 K (calculated, from a machine-learned potential)

3 H2Se + 2 Er = 3 H2 + Er2Se3   -1045 ± 60 kJ/mol
YCl3 + AcCl3: no products of lower energy found
HfS2 + 2 Sr = Hf + 2 SrS   -444 ± 16 kJ/mol


PrI3 + RhI3: no products of lower energy found
Li2Se + Y: no products of lower energy found
FeS + RuS2: no products of lower energy found
TmCl3 + HgCl2: no products of lower energy found


2 CsCl + AgCl -> Cs2AgCl3
Formation energies (kJ/mol): CsCl -444; AgCl -127; Cs2AgCl3 -1025.
ΔE = 1×(-1025) − 2×(-444) − 1×(-127) = -10 ± 4 kJ/mol

3 Hg2Cl2 + 2 Al -> 6 Hg + 2 AlCl3
Formation energies (kJ/mol): Hg2Cl2 -263.1; Al 0.0; Hg 0.0; AlCl3 -710.7.
ΔE = 6×(0.0) + 2×(-710.7) − 3×(-263.1) − 2×(0.0) ≈ -632 ± 30 kJ/mol

7 P2S5 + 14 Np -> 9 P + 3 Np3S5 + 5 NpPS4
Formation energies (kJ/mol): P2S5 -135.3; Np 0.0; P 0.0; Np3S5 -1539.6; NpPS4 -645.6.
ΔE = 9×(0.0) + 3×(-1539.6) + 5×(-645.6) − 7×(-135.3) − 14×(0.0) ≈ -6900 ± 300 kJ/mol

PBr3 + EuBr3: no products of lower energy found

30 PtTe + 20 In -> 6 Pt2In3 + Pt3In2 + 15 PtTe2
Formation energies (kJ/mol): PtTe -59.32; In 0.00; Pt2In3 -270.61; Pt3In2 -251.13; PtTe2 -113.99.
ΔE = 6×(-270.61) + 1×(-251.13) + 15×(-113.99) − 30×(-59.32) − 20×(0.00) ≈ -1805 ± 150 kJ/mol

SmN + P3N5: no products of lower energy found

Ir2S3 + 2 Tb -> 2 Ir + Tb2S3
Formation energies (kJ/mol): Ir2S3 -218; Tb 0; Ir 0; Tb2S3 -1156.
ΔE = 2×(0) + 1×(-1156) − 1×(-218) − 2×(0) = -938 ± 20 kJ/mol

Bi2S3 + La2S3: no products of lower energy found


2 Mn3N2 + Zn3N2 = 3 Zn + 6 MnN   -0.46 ± 1.3 eV
PdBr2 + HgBr2: no products of lower energy found
BaBr2 + Na: no products of lower energy found


CdI2 + NbI5: no products of lower energy found

PmBr3 + Os: no products of lower energy found

Lu2O3 + Cr2O3 → 2 LuCrO3
Formation energies (eV): Lu2O3 −19.872; Cr2O3 −11.748; LuCrO3 −16.055.
ΔE = 2×(−16.055) − 1×(−19.872) − 1×(−11.748) ≈ −0.49 ± 0.17 eV

UTe3 + 3 Ba → U + 3 BaTe
Formation energies (eV): UTe3 −3.38; Ba 0.00; U 0.00; BaTe −4.20.
ΔE = 1×(0.00) + 3×(−4.20) − 1×(−3.38) − 3×(0.00) = −9.22 ± 0.3 eV

HfO2 + Cs: no products of lower energy found

BeCl2 + Ag: no products of lower energy found

HgS + Cd → Hg + CdS
Formation energies (eV): HgS −0.50; Cd 0.00; Hg 0.00; CdS −1.60.
ΔE = 1×(0.00) + 1×(−1.60) − 1×(−0.50) − 1×(0.00) = −1.10 ± 0.1 eV

CaO + Bi2O3 → CaBi2O4
Formation energies (eV): CaO −6.584; Bi2O3 −5.924; CaBi2O4 −12.841.
ΔE = 1×(−12.841) − 1×(−6.584) − 1×(−5.924) ≈ −0.33 ± 0.12 eV

WCl4 + AsCl5 → AsCl3 + WCl6
Formation energies (eV): WCl4 −4.838; AsCl5 −3.545; AsCl3 −3.377; WCl6 −6.353.
ΔE = 1×(−3.377) + 1×(−6.353) − 1×(−4.838) − 1×(−3.545) ≈ −1.35 ± 0.08 eV

SiSe2 + Sm2Se3: no products of lower energy found


PuO2 + K2O: no products of lower energy found
MgCl2 + CeCl3: no products of lower energy found